# Relaxed crystal structures (calculated, from a machine-learned potential, ±0.05 eV/atom)

K2FeH5C2PO10
Space group Pbca (No. 61), 168 atoms in the conventional cell
Cell: a = 10.290 Å, b = 15.122 Å, c = 11.833 Å
K ×8 at 0.2981 0.3684 0.6699
K ×8 at 0.6722 0.6156 0.8319
Fe ×8 at 0.8994 0.7630 0.5791
P ×8 at 0.6550 0.4793 0.5935
H ×8 at 0.9347 0.0403 0.1523
H ×8 at 0.0339 0.4563 0.0960
H ×8 at 0.9578 0.9169 0.7710
H ×8 at 0.4345 0.8990 0.5186
H ×8 at 0.1401 0.4185 0.4042
C ×8 at 0.6066 0.7405 0.5883
C ×8 at 0.4791 0.7353 0.6573
O ×8 at 0.4913 0.7371 0.7619
O ×8 at 0.4469 0.0537 0.8693
O ×8 at 0.3747 0.7311 0.6021
O ×8 at 0.0825 0.3761 0.4429
O ×8 at 0.2762 0.5019 0.8388
O ×8 at 0.4780 0.5661 0.1511
O ×8 at 0.6730 0.4822 0.4667
O ×8 at 0.2901 0.2475 0.8566
O ×8 at 0.5959 0.3913 0.6339
O ×8 at 0.0959 0.7390 0.0171
Volume 230.2 Å³ per formula unit, formation energy -1.679 eV/atom

---

Na2FeH4C5N6O3
Space group Pnnm (No. 58), 84 atoms in the conventional cell
Cell: a = 6.084 Å, b = 11.815 Å, c = 15.513 Å
Na ×4 at 0.0000 0.5000 0.6214
Na ×4 at 0.5000 0.5000 0.7537
Fe ×4 at 0.4981 0.7804 0.5000
H ×8 at 0.5584 0.1229 0.7248
H ×8 at 0.8137 0.6994 0.2865
C ×8 at 0.8469 0.3617 0.9107
C ×8 at 0.1078 0.1795 0.0879
C ×4 at 0.7508 0.6837 0.5000
N ×4 at 0.7698 0.6426 0.0000
N ×8 at 0.1671 0.1191 0.8577
N ×8 at 0.7506 0.4050 0.8547
N ×4 at 0.5964 0.1247 0.0000
O ×8 at 0.8294 0.6215 0.2689
O ×4 at 0.1079 0.9039 0.5000
Volume 278.8 Å³ per formula unit, formation energy -0.344 eV/atom

---

NaFeH22C10N2O12
Space group P-1 (No. 2), 96 atoms in the conventional cell
Cell: a = 8.118 Å, b = 9.104 Å, c = 12.169 Å, α = 86.43 °, β = 89.60 °, γ = 89.63 °
Na ×2 at 0.2242 0.2394 0.7522
Fe ×2 at 0.7258 0.7391 0.7441
H ×2 at 0.0854 0.8077 0.0056
H ×2 at 0.2337 0.8740 0.9161
H ×2 at 0.1968 0.8091 0.3930
H ×2 at 0.3965 0.7912 0.4339
H ×2 at 0.1846 0.6138 0.9045
H ×2 at 0.3890 0.6544 0.9445
H ×2 at 0.2448 0.5881 0.0458
H ×2 at 0.7448 0.0183 0.9125
H ×2 at 0.5689 0.1284 0.9418
H ×2 at 0.7197 0.1979 0.8470
H ×2 at 0.6536 0.4420 0.4782
H ×2 at 0.7058 0.4356 0.6207
H ×2 at 0.8628 0.4280 0.5180
H ×2 at 0.3126 0.7852 0.6215
H ×2 at 0.2397 0.9480 0.5485
H ×2 at 0.1037 0.7965 0.5795
H ×2 at 0.6783 0.6934 0.9984
H ×2 at 0.0316 0.9295 0.7590
H ×2 at 0.9488 0.4898 0.8081
H ×2 at 0.4140 0.5573 0.7275
H ×2 at 0.5062 0.0081 0.7011
H ×2 at 0.8205 0.7511 0.5062
C ×2 at 0.8032 0.7365 0.9844
C ×2 at 0.9428 0.9993 0.7122
C ×2 at 0.9982 0.5311 0.7275
C ×2 at 0.4970 0.4893 0.7809
C ×2 at 0.4490 0.9473 0.7719
C ×2 at 0.6854 0.7577 0.5052
C ×2 at 0.2604 0.6545 0.9692
C ×2 at 0.6996 0.1293 0.9221
C ×2 at 0.7378 0.3968 0.5407
C ×2 at 0.2289 0.8290 0.5583
N ×2 at 0.2103 0.8078 0.9870
N ×2 at 0.2752 0.7653 0.4536
O ×2 at 0.6394 0.5444 0.7989
O ×2 at 0.8523 0.7596 0.8850
O ×2 at 0.6107 0.7352 0.5973
O ×2 at 0.9254 0.6455 0.6828
O ×2 at 0.8051 0.9418 0.6896
O ×2 at 0.5226 0.8311 0.8098
O ×2 at 0.1151 0.4675 0.6866
O ×2 at 0.3182 0.9949 0.8099
O ×2 at 0.9803 0.1281 0.6842
O ×2 at 0.4511 0.3682 0.8189
O ×2 at 0.6154 0.7848 0.4158
O ×2 at 0.8893 0.7604 0.0651
Volume 448.8 Å³ per formula unit, formation energy -0.744 eV/atom

---

FeH7C3NO7
Space group P2_12_12_1 (No. 19), 76 atoms in the conventional cell
Cell: a = 7.658 Å, b = 7.837 Å, c = 12.982 Å
Fe ×4 at 0.0585 0.4930 0.5852
H ×4 at 0.0473 0.1614 0.7228
H ×4 at 0.8936 0.8012 0.4617
H ×4 at 0.7286 0.2937 0.5292
H ×4 at 0.7019 0.4651 0.7115
H ×4 at 0.5925 0.2603 0.7786
H ×4 at 0.4101 0.3210 0.7121
H ×4 at 0.4392 0.3802 0.8373
C ×4 at 0.9215 0.2229 0.7375
C ×4 at 0.8081 0.7780 0.5282
C ×4 at 0.8143 0.2763 0.4624
N ×4 at 0.5009 0.3557 0.7678
O ×4 at 0.8919 0.3620 0.6919
O ×4 at 0.8161 0.1521 0.7982
O ×4 at 0.8493 0.6640 0.5908
O ×4 at 0.6742 0.8706 0.5369
O ×4 at 0.9584 0.3498 0.4599
O ×4 at 0.7593 0.1800 0.3908
O ×4 at 0.5849 0.5049 0.7335
Volume 194.8 Å³ per formula unit, formation energy -0.890 eV/atom

---

FeH6C2N2O4
Space group C2/c (No. 15), 60 atoms in the conventional cell
Cell: a = 13.421 Å, b = 6.698 Å, c = 8.867 Å, β = 128.51 °
Fe ×4 at 0.0000 0.7561 0.7500
H ×8 at 0.3737 0.5734 0.7643
H ×8 at 0.7988 0.0121 0.5387
H ×8 at 0.2846 0.3751 0.6730
C ×8 at 0.4418 0.9425 0.9139
N ×8 at 0.8495 0.9557 0.6745
O ×8 at 0.8906 0.5087 0.7495
O ×8 at 0.4078 0.7897 0.9549
Volume 155.9 Å³ per formula unit, formation energy -0.835 eV/atom

---

Fe2H14C8NO12
Space group R-3c (No. 167), 666 atoms in the conventional cell
Cell: a = 14.217 Å, c = 41.201 Å
Fe ×6 at 0.3333 0.6667 0.1667
Fe ×12 at 0.3333 0.6667 0.3305
Fe ×18 at 0.6667 0.6598 0.0833
H ×36 at 0.2513 0.2592 0.1139
H ×36 at 0.6208 0.4958 0.0283
H ×36 at 0.7973 0.8521 0.1270
H ×36 at 0.4691 0.5967 0.1294
H ×36 at 0.3963 0.2660 0.0823
H ×36 at 0.3198 0.4038 0.1133
H ×36 at 0.3785 0.3351 0.1340
C ×36 at 0.7020 0.5174 0.0371
C ×36 at 0.8478 0.8140 0.1253
C ×36 at 0.5121 0.6855 0.1269
C ×36 at 0.3298 0.3330 0.1133
N ×18 at 0.3874 0.3333 0.0833
O ×36 at 0.7469 0.5922 0.0575
O ×36 at 0.6003 0.7317 0.1121
O ×36 at 0.8100 0.7242 0.1115
O ×36 at 0.4686 0.7360 0.1393
O ×36 at 0.9426 0.8644 0.1374
O ×36 at 0.7459 0.4657 0.0261
Volume 400.7 Å³ per formula unit, formation energy -0.853 eV/atom


# Relaxed crystal structure (±0.05 eV per atom)

FeH18C6N6O13
Space group P2_1/c (No. 14), 176 atoms in the conventional cell
Cell: a = 13.938 Å, b = 6.520 Å, c = 20.493 Å, β = 124.59 °
Fe ×4 at 0.7367 0.1773 0.6764; neighbours 5 O at 2.08–2.16 Å, 1 N at 2.20 Å
H ×4 at 0.7197 0.1933 0.5327; neighbours 1 O at 0.97 Å
H ×4 at 0.1388 0.3500 0.7326; neighbours 1 O at 0.97 Å
H ×4 at 0.5313 0.5384 0.1013; neighbours 1 O at 0.97 Å
H ×4 at 0.1203 0.1590 0.8974; neighbours 1 O at 0.97 Å
H ×4 at 0.5933 0.6145 0.0609; neighbours 1 O at 0.98 Å
H ×4 at 0.5188 0.7152 0.7158; neighbours 1 N at 1.03 Å
H ×4 at 0.8910 0.4750 0.7082; neighbours 1 O at 0.98 Å
H ×4 at 0.1281 0.3490 0.8045; neighbours 1 O at 0.98 Å
H ×4 at 0.8284 0.2576 0.9588; neighbours 1 N at 1.03 Å
H ×4 at 0.6599 0.6886 0.4963; neighbours 1 O at 0.97 Å
H ×4 at 0.0021 0.1850 0.8152; neighbours 1 O at 0.97 Å
H ×4 at 0.6394 0.7289 0.8564; neighbours 1 N at 1.03 Å
H ×4 at 0.0114 0.2173 0.9723; neighbours 1 N at 1.03 Å
H ×4 at 0.8518 0.1861 0.5978; neighbours 1 O at 0.97 Å
H ×4 at 0.6382 0.5352 0.6626; neighbours 1 O at 0.98 Å
H ×4 at 0.5264 0.8417 0.9548; neighbours 1 O at 0.97 Å
H ×4 at 0.8747 0.4845 0.7775; neighbours 1 O at 0.98 Å
H ×4 at 0.6274 0.5235 0.5820; neighbours 1 O at 0.98 Å
C ×4 at 0.1897 0.2716 0.5494; neighbours 1 O at 1.23 Å, 2 N at 1.36 Å
C ×4 at 0.0540 0.2111 0.5850; neighbours 1 O at 1.24 Å, 2 N at 1.35–1.39 Å
C ×4 at 0.6495 0.2531 0.8805; neighbours 1 O at 1.23 Å, 2 N at 1.36 Å
C ×4 at 0.7886 0.1969 0.8465; neighbours 1 O at 1.24 Å, 2 N at 1.36–1.39 Å
C ×4 at 0.5894 0.1929 0.7455; neighbours 1 O at 1.24 Å, 2 N at 1.36–1.38 Å
C ×4 at 0.7467 0.6897 0.8170; neighbours 1 O at 1.24 Å, 2 N at 1.34–1.38 Å
N ×4 at 0.5666 0.2218 0.8023; neighbours 1 H at 1.03 Å, 2 C at 1.36–1.38 Å
N ×4 at 0.1425 0.1769 0.6614; neighbours 2 C at 1.34 Å
N ×4 at 0.7017 0.1799 0.7683; neighbours 2 C at 1.36 Å, 1 Fe at 2.20 Å
N ×4 at 0.7607 0.2417 0.9003; neighbours 1 H at 1.03 Å, 2 C at 1.36–1.39 Å
N ×4 at 0.2755 0.2377 0.6270; neighbours 1 H at 1.03 Å, 2 C at 1.36–1.38 Å
N ×4 at 0.0795 0.2569 0.5304; neighbours 1 H at 1.03 Å, 2 C at 1.36–1.39 Å
O ×4 at 0.8759 0.3900 0.7409; neighbours 2 H at 0.98 Å, 1 Fe at 2.13 Å
O ×4 at 0.5962 0.5143 0.0973; neighbours 2 H at 0.97 Å, 1 Fe at 2.10 Å
O ×4 at 0.0845 0.1592 0.8406; neighbours 2 H at 0.97 Å
O ×4 at 0.7763 0.1829 0.5899; neighbours 2 H at 0.97 Å, 1 Fe at 2.13 Å
O ×4 at 0.6617 0.6601 0.7480; neighbours 1 C at 1.24 Å
O ×4 at 0.5992 0.6836 0.5059; neighbours 2 H at 0.97 Å
O ×4 at 0.1440 0.4375 0.7730; neighbours 2 H at 0.97 Å, 1 Fe at 2.08 Å
O ×4 at 0.6252 0.2882 0.9284; neighbours 1 C at 1.23 Å
O ×4 at 0.8926 0.1759 0.8726; neighbours 1 C at 1.24 Å
O ×4 at 0.9504 0.2024 0.5613; neighbours 1 C at 1.24 Å
O ×4 at 0.5055 0.1782 0.6756; neighbours 1 C at 1.24 Å
O ×4 at 0.2111 0.3146 0.5005; neighbours 1 C at 1.23 Å
O ×4 at 0.6256 0.4410 0.6213; neighbours 2 H at 0.98 Å, 1 Fe at 2.16 Å
Volume 383.3 Å³ per formula unit, formation energy -39.15 eV per formula unit